Relaxed crystal structures (calculated, ±3 kJ/mol per atom)

### LiFeSnO4
Space group P4_322 (No. 95), 28 atoms in the conventional cell
Cell: a = 6.006 Å, c = 8.469 Å
Li ×4 at 0.0000 0.2028 0.0000; neighbours 6 O at 1.97–2.30 Å
Fe ×4 at 0.2552 0.2552 0.6250; neighbours 4 O at 1.85–1.94 Å
Sn ×4 at 0.2248 0.5000 0.2500; neighbours 6 O at 2.00–2.11 Å
O ×8 at 0.9988 0.2559 0.2507; neighbours 1 Fe at 1.85 Å, 2 Li at 1.97–2.15 Å, 1 Sn at 2.00 Å
O ×8 at 0.2616 0.4826 0.0085; neighbours 1 Fe at 1.94 Å, 2 Sn at 2.06–2.11 Å, 1 Li at 2.30 Å
Volume 76.4 Å³ per formula unit, formation energy −1307 kJ/mol

### LiFeSnO4
Space group Imma (No. 74), 28 atoms in the conventional cell
Cell: a = 5.948 Å, b = 6.186 Å, c = 8.577 Å
Li ×4 at 0.0000 0.7500 0.6301; neighbours 4 O at 2.00–2.06 Å
Fe ×4 at 0.2500 0.2500 0.7500; neighbours 6 O at 2.03–2.06 Å
Sn ×4 at 0.5000 0.5000 0.5000; neighbours 6 O at 2.05–2.07 Å
O ×8 at 0.0000 0.0278 0.7621; neighbours 2 Fe at 2.03 Å, 1 Sn at 2.05 Å, 1 Li at 2.06 Å
O ×8 at 0.7314 0.7500 0.4897; neighbours 1 Li at 2.00 Å, 1 Fe at 2.06 Å, 2 Sn at 2.07 Å
Volume 78.9 Å³ per formula unit, formation energy −1312 kJ/mol

### Li4Fe3Sn3Te2O16
Space group Cm (No. 8), 56 atoms in the conventional cell
Cell: a = 10.680 Å, b = 6.147 Å, c = 10.051 Å, β = 91.34 °
Li ×2 at 0.6780 0.0000 0.8955; neighbours 4 O at 2.03–2.17 Å
Li ×2 at 0.5009 0.5000 0.9889; neighbours 4 O at 1.79–2.04 Å
Li ×2 at 0.9986 0.0000 0.4949; neighbours 4 O at 1.82–1.95 Å
Li ×2 at 0.8354 0.5000 0.4099; neighbours 4 O at 2.02–2.08 Å
Fe ×2 at 0.8326 0.0000 0.2108; neighbours 6 O at 1.99–2.26 Å
Fe ×4 at 0.9196 0.2511 0.7112; neighbours 6 O at 1.98–2.16 Å
Sn ×4 at 0.5840 0.7522 0.2173; neighbours 6 O at 2.00–2.11 Å
Sn ×2 at 0.6705 0.5000 0.7161; neighbours 6 O at 2.04–2.10 Å
Te ×2 at 0.6809 0.0000 0.4915; neighbours 5 O at 1.96–2.35 Å
Te ×2 at 0.8551 0.5000 0.9821; neighbours 5 O at 1.95–2.31 Å
O ×4 at 0.5736 0.7271 0.6065; neighbours 1 Li at 1.95 Å, 1 Fe at 1.98 Å, 1 Sn at 2.04 Å, 1 Te at 2.35 Å
O ×2 at 0.5061 0.0000 0.3233; neighbours 1 Li at 2.04 Å, 2 Sn at 2.05 Å
O ×2 at 0.6691 0.0000 0.1114; neighbours 1 Fe at 1.99 Å, 2 Sn at 2.08 Å, 1 Li at 2.17 Å
O ×2 at 0.9948 0.0000 0.3136; neighbours 1 Li at 1.82 Å, 1 Fe at 2.00 Å, 2 Sn at 2.07 Å
O ×2 at 0.9988 0.0000 0.8104; neighbours 1 Li at 1.79 Å, 2 Fe at 2.01 Å, 1 Sn at 2.08 Å
O ×4 at 0.7361 0.7780 0.3533; neighbours 1 Te at 2.04 Å, 1 Li at 2.08 Å, 1 Sn at 2.11 Å, 1 Fe at 2.25 Å
O ×2 at 0.6526 0.5000 0.1157; neighbours 2 Sn at 2.00 Å, 1 Li at 2.04 Å
O ×2 at 0.8424 0.0000 0.5877; neighbours 1 Li at 1.93 Å, 1 Te at 1.96 Å, 2 Fe at 2.13 Å
O ×4 at 0.7671 0.2665 0.8263; neighbours 1 Fe at 2.02 Å, 1 Li at 2.03 Å, 1 Sn at 2.07 Å, 1 Te at 2.31 Å
O ×2 at 0.8383 0.5000 0.6104; neighbours 1 Li at 2.02 Å, 2 Fe at 2.02 Å, 1 Sn at 2.10 Å
O ×4 at 0.9332 0.2467 0.0846; neighbours 1 Li at 1.94 Å, 1 Te at 2.03 Å, 1 Sn at 2.07 Å, 1 Fe at 2.26 Å
O ×2 at 0.9850 0.5000 0.8484; neighbours 1 Te at 1.95 Å, 1 Li at 2.10 Å, 2 Fe at 2.16 Å
Volume 329.8 Å³ per formula unit, formation energy −4724 kJ/mol

### Li4Fe2Ti3Sn3O16
Space group P1 (No. 1), 28 atoms in the conventional cell
Cell: a = 6.037 Å, b = 6.052 Å, c = 9.750 Å, α = 89.23 °, β = 89.94 °, γ = 60.14 °
Li ×1 at 0.3192 0.3227 0.1089; neighbours 4 O at 1.96–2.04 Å
Li ×1 at 0.0141 0.0170 0.0054; neighbours 4 O at 1.77–2.01 Å
Li ×1 at 0.0194 0.9867 0.5005; neighbours 4 O at 1.77–1.97 Å
Li ×1 at 0.6571 0.6743 0.6056; neighbours 4 O at 1.96–2.07 Å
Ti ×1 at 0.1558 0.1904 0.7789; neighbours 6 O at 1.87–2.08 Å
Ti ×1 at 0.8657 0.3185 0.2960; neighbours 6 O at 1.78–2.27 Å
Ti ×1 at 0.3506 0.7853 0.2700; neighbours 6 O at 1.76–2.38 Å
Fe ×1 at 0.3376 0.3370 0.5049; neighbours 6 O at 2.08–2.30 Å
Fe ×1 at 0.6617 0.6702 0.0059; neighbours 6 O at 2.07–2.30 Å
Sn ×1 at 0.8175 0.8368 0.2860; neighbours 6 O at 2.03–2.09 Å
Sn ×1 at 0.1783 0.6696 0.7904; neighbours 6 O at 2.03–2.10 Å
Sn ×1 at 0.6634 0.1663 0.7853; neighbours 6 O at 2.03–2.08 Å
O ×1 at 0.4855 0.4887 0.6664; neighbours 1 Li at 1.96 Å, 2 Sn at 2.03 Å, 1 Fe at 2.23 Å
O ×1 at 0.3302 0.3282 0.9000; neighbours 1 Ti at 2.03 Å, 1 Li at 2.04 Å, 2 Sn at 2.08 Å
O ×1 at 0.0059 0.0097 0.6813; neighbours 1 Li at 1.77 Å, 1 Ti at 1.98 Å, 2 Sn at 2.06 Å
O ×1 at 0.0048 0.0015 0.1866; neighbours 1 Li at 1.77 Å, 2 Ti at 1.99 Å, 1 Sn at 2.07 Å
O ×1 at 0.8521 0.8461 0.9033; neighbours 1 Li at 2.01 Å, 2 Sn at 2.03 Å, 1 Fe at 2.15 Å
O ×1 at 0.1495 0.1692 0.3966; neighbours 2 Ti at 1.78–2.38 Å, 1 Li at 1.92 Å, 1 Fe at 2.15 Å
O ×1 at 0.6551 0.6512 0.3937; neighbours 2 Ti at 2.00–2.02 Å, 1 Li at 2.07 Å, 1 Sn at 2.09 Å
O ×1 at 0.5012 0.5100 0.1687; neighbours 2 Ti at 1.76–2.27 Å, 1 Li at 2.02 Å, 1 Fe at 2.30 Å
O ×1 at 0.1588 0.6809 0.3956; neighbours 1 Li at 1.92 Å, 1 Ti at 1.99 Å, 1 Sn at 2.08 Å, 1 Fe at 2.08 Å
O ×1 at 0.6941 0.1578 0.3981; neighbours 1 Li at 1.97 Å, 1 Ti at 2.00 Å, 1 Sn at 2.03 Å, 1 Fe at 2.14 Å
O ×1 at 0.0284 0.4880 0.6716; neighbours 1 Ti at 1.87 Å, 1 Li at 2.04 Å, 1 Sn at 2.10 Å, 1 Fe at 2.30 Å
O ×1 at 0.4697 0.0423 0.6651; neighbours 1 Ti at 1.99 Å, 1 Li at 2.03 Å, 1 Sn at 2.05 Å, 1 Fe at 2.18 Å
O ×1 at 0.4964 0.9650 0.1703; neighbours 1 Ti at 1.96 Å, 1 Li at 1.96 Å, 1 Sn at 2.03 Å, 1 Fe at 2.25 Å
O ×1 at 0.9513 0.5130 0.1671; neighbours 1 Ti at 1.95 Å, 1 Li at 2.01 Å, 1 Sn at 2.08 Å, 1 Fe at 2.18 Å
O ×1 at 0.3222 0.8579 0.8973; neighbours 1 Li at 1.93 Å, 1 Sn at 2.04 Å, 1 Fe at 2.07 Å, 1 Ti at 2.08 Å
O ×1 at 0.8541 0.3165 0.8928; neighbours 1 Li at 1.90 Å, 1 Ti at 1.94 Å, 1 Sn at 2.08 Å, 1 Fe at 2.18 Å
Volume 308.9 Å³ per formula unit, formation energy −6371 kJ/mol

### Li4Fe3Sn2V3O16
Space group P1 (No. 1), 28 atoms in the conventional cell
Cell: a = 5.854 Å, b = 5.880 Å, c = 9.621 Å, α = 89.78 °, β = 89.85 °, γ = 60.27 °
Li ×1 at 0.6592 0.6693 0.8949; neighbours 4 O at 1.94–2.03 Å
Li ×1 at 0.0079 0.9995 0.9930; neighbours 4 O at 1.79–1.95 Å
Li ×1 at 0.0057 0.0017 0.4938; neighbours 4 O at 1.79–1.97 Å
Li ×1 at 0.3267 0.3334 0.3939; neighbours 4 O at 1.93–2.02 Å
V ×1 at 0.1724 0.1748 0.7202; neighbours 6 O at 1.84–2.09 Å, 1 V at 2.85 Å
V ×1 at 0.3470 0.8267 0.2194; neighbours 6 O at 1.84–2.07 Å
V ×1 at 0.1720 0.6589 0.7108; neighbours 6 O at 1.96–2.05 Å, 1 V at 2.85 Å
Fe ×1 at 0.8344 0.3370 0.2134; neighbours 6 O at 1.98–2.07 Å
Fe ×1 at 0.8344 0.8299 0.2124; neighbours 6 O at 1.98–2.07 Å
Fe ×1 at 0.6620 0.1729 0.7132; neighbours 6 O at 1.99–2.05 Å
Sn ×1 at 0.6708 0.6644 0.4913; neighbours 6 O at 2.02–2.12 Å
Sn ×1 at 0.3373 0.3344 0.9929; neighbours 6 O at 2.02–2.15 Å
O ×1 at 0.8400 0.3218 0.5974; neighbours 1 Li at 1.92 Å, 1 Fe at 2.00 Å, 1 Sn at 2.02 Å, 1 V at 2.07 Å
O ×1 at 0.9626 0.5197 0.3384; neighbours 1 Li at 1.93 Å, 2 Fe at 1.99 Å, 1 Sn at 2.09 Å
O ×1 at 0.6370 0.6822 0.1055; neighbours 1 V at 1.84 Å, 1 Li at 2.03 Å, 2 Fe at 2.04 Å
O ×1 at 0.0178 0.9911 0.3077; neighbours 1 Li at 1.79 Å, 1 V at 1.88 Å, 2 Fe at 1.98 Å
O ×1 at 0.0101 0.0085 0.8065; neighbours 1 Li at 1.79 Å, 2 V at 1.86–2.01 Å, 1 Fe at 1.99 Å
O ×1 at 0.8444 0.8327 0.6018; neighbours 1 Li at 1.97 Å, 1 V at 1.97 Å, 1 Sn at 2.04 Å, 1 Fe at 2.04 Å
O ×1 at 0.5069 0.5248 0.3404; neighbours 1 V at 1.93 Å, 1 Li at 1.95 Å, 1 Fe at 2.07 Å, 1 Sn at 2.12 Å
O ×1 at 0.5095 0.9658 0.3408; neighbours 1 V at 1.93 Å, 1 Li at 1.95 Å, 1 Fe at 2.07 Å, 1 Sn at 2.11 Å
O ×1 at 0.6804 0.1615 0.0989; neighbours 1 Li at 1.95 Å, 2 Fe at 2.01 Å, 1 Sn at 2.02 Å
O ×1 at 0.3275 0.8313 0.6031; neighbours 1 Li at 1.95 Å, 2 V at 1.96–2.09 Å, 1 Sn at 2.05 Å
O ×1 at 0.4752 0.0370 0.8409; neighbours 1 V at 1.93 Å, 1 Li at 1.95 Å, 1 Fe at 2.05 Å, 1 Sn at 2.11 Å
O ×1 at 0.4782 0.4852 0.8376; neighbours 1 Li at 1.94 Å, 1 V at 1.98 Å, 1 Fe at 2.00 Å, 1 Sn at 2.10 Å
O ×1 at 0.3217 0.3143 0.6035; neighbours 2 V at 1.84–2.05 Å, 1 Li at 2.02 Å, 1 Fe at 2.03 Å
O ×1 at 0.1639 0.1634 0.1001; neighbours 1 Li at 1.93 Å, 1 Fe at 2.00 Å, 1 Sn at 2.03 Å, 1 V at 2.07 Å
O ×1 at 0.0323 0.4798 0.8385; neighbours 2 V at 1.93–2.03 Å, 1 Li at 1.97 Å, 1 Sn at 2.15 Å
O ×1 at 0.1625 0.6776 0.0977; neighbours 1 Li at 1.93 Å, 1 Fe at 2.00 Å, 1 Sn at 2.02 Å, 1 V at 2.06 Å
Volume 287.6 Å³ per formula unit, formation energy −5854 kJ/mol

### Li3Fe3TeO8
Space group C2/m (No. 12), 30 atoms in the conventional cell
Cell: a = 10.341 Å, b = 6.026 Å, c = 5.964 Å, β = 123.46 °
Li ×2 at 0.0000 0.0000 0.0000; neighbours 6 O at 2.15–2.34 Å
Li ×4 at 0.7500 0.7500 0.5000; neighbours 6 O at 2.12–2.21 Å
Fe ×2 at 0.5000 0.0000 0.5000; neighbours 6 O at 1.98–2.11 Å
Fe ×4 at 0.2500 0.7500 0.0000; neighbours 6 O at 2.05–2.19 Å
Te ×2 at 0.0000 0.0000 0.5000; neighbours 6 O at 1.91–1.93 Å
O ×4 at 0.7288 0.0000 0.7495; neighbours 3 Fe at 1.98–2.05 Å, 3 Li at 2.21–2.34 Å
O ×4 at 0.2209 0.0000 0.7177; neighbours 1 Te at 1.91 Å, 2 Li at 2.12 Å, 2 Fe at 2.15 Å
O ×8 at 0.5026 0.2702 0.2774; neighbours 1 Te at 1.93 Å, 2 Fe at 2.11–2.19 Å, 2 Li at 2.14 Å
Volume 155.0 Å³ per formula unit, formation energy −2498 kJ/mol